# Crystal structures (calculated, machine-learned potential, ±5 kJ/mol per atom)

### Sr14MnAs11
Space group Iba2 (No. 45), 208 atoms in the conventional cell
Cell: a = 16.500 Å, b = 21.982 Å, c = 16.489 Å
As ×8 at 0.1147 0.4385 0.9955; neighbours 1 Mn at 2.64 Å, 7 Sr at 3.10–3.71 Å
As ×8 at 0.8803 0.5453 0.7241; neighbours 8 Sr at 3.07–3.88 Å
As ×8 at 0.2335 0.6249 0.9837; neighbours 1 As at 2.65 Å, 8 Sr at 3.10–3.59 Å
As ×8 at 0.1203 0.6252 0.8701; neighbours 1 As at 2.65 Å, 8 Sr at 3.20–3.46 Å
As ×8 at 0.9735 0.7957 0.8722; neighbours 8 Sr at 3.08–3.83 Å
As ×8 at 0.7469 0.8094 0.6341; neighbours 1 Mn at 2.65 Å, 7 Sr at 3.07–3.63 Å
As ×8 at 0.9748 0.7029 0.6329; neighbours 8 Sr at 3.07–3.70 Å
As ×8 at 0.1140 0.9392 0.0038; neighbours 1 Mn at 2.65 Å, 7 Sr at 3.09–3.67 Å
As ×8 at 0.8798 0.9528 0.7757; neighbours 8 Sr at 3.09–3.68 Å
As ×8 at 0.2450 0.8128 0.8628; neighbours 1 Mn at 2.63 Å, 7 Sr at 3.10–3.74 Å
As ×8 at 0.1129 0.8754 0.6372; neighbours 8 Sr at 3.13–3.32 Å
Mn ×8 at 0.2503 0.3750 0.9993; neighbours 4 As at 2.63 Å, 8 Sr at 3.51–4.01 Å
Sr ×4 at 0.0000 0.5000 0.8531; neighbours 6 As at 3.07–3.41 Å, 8 Sr at 3.65–3.95 Å
Sr ×8 at 0.0683 0.5769 0.0462; neighbours 6 As at 3.10–3.25 Å, 9 Sr at 3.56–4.43 Å
Sr ×8 at 0.2085 0.6697 0.1729; neighbours 6 As at 3.16–3.30 Å, 9 Sr at 3.61–4.48 Å
Sr ×8 at 0.9275 0.6566 0.8437; neighbours 6 As at 3.10–3.70 Å, 9 Sr at 3.61–4.43 Å, 1 Mn at 3.96 Å
Sr ×8 at 0.2277 0.5018 0.8716; neighbours 6 As at 3.10–3.67 Å, 1 Mn at 3.51 Å, 9 Sr at 3.75–4.35 Å
Sr ×8 at 0.6238 0.7447 0.5242; neighbours 6 As at 3.07–3.74 Å, 1 Mn at 3.57 Å, 9 Sr at 3.73–4.34 Å
Sr ×8 at 0.1222 0.7475 0.9773; neighbours 6 As at 3.12–3.63 Å, 1 Mn at 3.52 Å, 9 Sr at 3.71–4.39 Å
Sr ×8 at 0.1010 0.5958 0.6779; neighbours 6 As at 3.11–3.88 Å, 9 Sr at 3.56–4.41 Å, 1 Mn at 3.89 Å
Sr ×8 at 0.3970 0.7464 0.2497; neighbours 6 As at 3.07–3.46 Å, 8 Sr at 3.60–3.91 Å
Sr ×8 at 0.2954 0.6745 0.8189; neighbours 6 As at 3.10–3.23 Å, 9 Sr at 3.53–4.32 Å
Sr ×8 at 0.9285 0.8449 0.6536; neighbours 6 As at 3.11–3.83 Å, 9 Sr at 3.53–4.48 Å, 1 Mn at 3.94 Å
Sr ×8 at 0.0894 0.9078 0.8217; neighbours 6 As at 3.11–3.68 Å, 9 Sr at 3.58–4.48 Å, 1 Mn at 4.01 Å
Sr ×8 at 0.2256 0.0060 0.1254; neighbours 6 As at 3.09–3.71 Å, 1 Mn at 3.58 Å, 9 Sr at 3.73–4.38 Å
Sr ×8 at 0.0777 0.0792 0.9588; neighbours 6 As at 3.16–3.30 Å, 9 Sr at 3.58–4.40 Å
Sr ×4 at 0.5000 0.5000 0.1466; neighbours 6 As at 3.09–3.32 Å, 8 Sr at 3.61–3.82 Å
Volume 747.5 Å³ per formula unit, formation energy -3202 kJ/mol

---

### BaFe5Bi4O15
Space group Cc (No. 9), 100 atoms in the conventional cell
Cell: a = 18.708 Å, b = 5.582 Å, c = 13.678 Å, β = 119.91 °
Ba ×4 at 0.3822 0.9933 0.8474; neighbours 12 O at 2.63–3.12 Å
Fe ×4 at 0.0786 0.4851 0.8962; neighbours 6 O at 1.97–2.06 Å
Fe ×4 at 0.8901 0.4969 0.1064; neighbours 6 O at 1.87–2.34 Å
Fe ×4 at 0.6791 0.4965 0.2909; neighbours 6 O at 1.80–2.18 Å
Fe ×4 at 0.9876 0.0086 0.4959; neighbours 6 O at 1.89–2.14 Å
Fe ×4 at 0.2841 0.4992 0.6898; neighbours 6 O at 1.92–2.30 Å
Bi ×4 at 0.7033 0.5052 0.0406; neighbours 6 O at 2.26–2.72 Å
Bi ×4 at 0.0090 0.0204 0.2581; neighbours 6 O at 2.19–2.82 Å
Bi ×4 at 0.8123 0.0008 0.4583; neighbours 6 O at 2.18–2.71 Å
Bi ×4 at 0.1053 0.4917 0.6456; neighbours 6 O at 2.19–2.64 Å
O ×4 at 0.1718 0.5739 0.5523; neighbours 2 Fe at 2.00–2.05 Å, 2 Bi at 2.23–2.45 Å
O ×4 at 0.8695 0.0275 0.3475; neighbours 2 Fe at 1.95–2.13 Å, 1 Bi at 2.25 Å, 2 Ba at 2.69–2.92 Å
O ×4 at 0.0751 0.0531 0.1553; neighbours 2 Fe at 1.93–2.00 Å, 2 Bi at 2.30–2.62 Å
O ×4 at 0.2658 0.0466 0.9366; neighbours 2 Fe at 1.85–2.34 Å, 2 Bi at 2.26–2.64 Å, 1 Ba at 2.99 Å
O ×4 at 0.9788 0.5580 0.7515; neighbours 2 Fe at 1.87–1.97 Å, 1 Bi at 2.41 Å, 1 Ba at 2.74 Å
O ×4 at 0.2127 0.2538 0.7150; neighbours 2 Fe at 2.02–2.06 Å, 2 Bi at 2.19–2.72 Å, 1 Ba at 3.12 Å
O ×4 at 0.9167 0.7543 0.5296; neighbours 2 Fe at 1.96–2.14 Å, 1 Bi at 2.18 Å, 1 Ba at 2.63 Å
O ×4 at 0.1172 0.7524 0.3182; neighbours 2 Fe at 1.94–2.05 Å, 2 Bi at 2.31–2.64 Å
O ×4 at 0.8131 0.2443 0.1167; neighbours 2 Fe at 1.92–2.07 Å, 2 Bi at 2.30–2.56 Å, 1 Ba at 3.12 Å
O ×4 at 0.0234 0.1987 0.9191; neighbours 2 Fe at 1.89–2.01 Å, 1 Bi at 2.41 Å, 1 Ba at 2.84 Å
O ×4 at 0.2266 0.7512 0.7644; neighbours 2 Fe at 1.80–2.30 Å, 2 Bi at 2.49–2.71 Å, 1 Ba at 2.88 Å
O ×4 at 0.9216 0.2263 0.5510; neighbours 2 Fe at 1.94–2.12 Å, 2 Bi at 2.19–2.82 Å, 1 Ba at 2.95 Å
O ×4 at 0.1231 0.2158 0.3662; neighbours 2 Fe at 2.00–2.18 Å, 2 Bi at 2.19–2.43 Å
O ×4 at 0.8214 0.7194 0.1452; neighbours 2 Fe at 1.94–2.04 Å, 1 Bi at 2.28 Å, 1 Ba at 2.69 Å
O ×4 at 0.0355 0.6984 0.9783; neighbours 2 Fe at 1.94–2.06 Å, 1 Bi at 2.26 Å, 1 Ba at 2.76 Å
Volume 309.5 Å³ per formula unit, formation energy -3820 kJ/mol

---

### Er6Ge11
Space group Cm (No. 8), 68 atoms in the conventional cell
Cell: a = 90.608 Å, b = 4.003 Å, c = 3.865 Å, β = 91.29 °
Er ×2 at 0.8513 0.5000 0.6790; neighbours 10 Ge at 2.91–3.77 Å, 8 Er at 3.81–4.30 Å
Er ×2 at 0.6884 0.0000 0.7183; neighbours 10 Ge at 2.92–3.72 Å, 8 Er at 3.79–4.31 Å
Er ×2 at 0.5228 0.5000 0.7712; neighbours 12 Ge at 3.05–3.56 Å, 8 Er at 3.87–4.50 Å
Er ×2 at 0.9780 0.0000 0.2507; neighbours 12 Ge at 3.05–3.56 Å, 8 Er at 3.87–4.50 Å
Er ×2 at 0.8122 0.5000 0.2919; neighbours 10 Ge at 2.91–3.74 Å, 8 Er at 3.81–4.30 Å
Er ×2 at 0.6495 0.0000 0.3394; neighbours 10 Ge at 2.91–3.77 Å, 8 Er at 3.79–4.31 Å
Er ×2 at 0.8878 0.5000 0.2040; neighbours 10 Ge at 2.89–3.14 Å, 6 Er at 3.83–4.00 Å
Er ×2 at 0.7251 0.0000 0.2424; neighbours 10 Ge at 2.88–3.14 Å, 6 Er at 3.83–4.00 Å
Er ×2 at 0.5625 0.5000 0.2901; neighbours 10 Ge at 2.86–3.05 Å, 6 Er at 3.87–4.09 Å
Er ×2 at 0.9382 0.0000 0.7308; neighbours 10 Ge at 2.86–3.05 Å, 6 Er at 3.87–4.08 Å
Er ×2 at 0.7756 0.5000 0.7671; neighbours 10 Ge at 2.89–3.14 Å, 6 Er at 3.83–4.00 Å
Er ×2 at 0.6129 0.0000 0.8154; neighbours 10 Ge at 2.89–3.14 Å, 6 Er at 3.83–4.00 Å
Ge ×2 at 0.9454 0.5000 0.2346; neighbours 2 Ge at 2.54 Å, 6 Er at 2.86–3.56 Å
Ge ×2 at 0.7843 0.0000 0.2697; neighbours 2 Ge at 2.52–2.55 Å, 6 Er at 2.89–3.23 Å
Ge ×2 at 0.6215 0.5000 0.3181; neighbours 2 Ge at 2.52–2.55 Å, 6 Er at 2.89–3.23 Å
Ge ×2 at 0.8792 0.0000 0.7012; neighbours 2 Ge at 2.52–2.55 Å, 6 Er at 2.89–3.23 Å
Ge ×2 at 0.7165 0.5000 0.7401; neighbours 2 Ge at 2.52–2.55 Å, 6 Er at 2.88–3.23 Å
Ge ×2 at 0.5553 0.0000 0.7867; neighbours 2 Ge at 2.54 Å, 6 Er at 2.86–3.56 Å
Ge ×2 at 0.9636 0.5000 0.7441; neighbours 3 Ge at 2.54 Å, 6 Er at 3.05–3.07 Å
Ge ×2 at 0.8024 0.0000 0.7834; neighbours 3 Ge at 2.52–2.75 Å, 6 Er at 2.91–3.14 Å
Ge ×2 at 0.6396 0.5000 0.8314; neighbours 3 Ge at 2.52–2.77 Å, 6 Er at 2.91–3.14 Å
Ge ×2 at 0.8611 0.0000 0.1873; neighbours 3 Ge at 2.52–2.77 Å, 6 Er at 2.91–3.14 Å
Ge ×2 at 0.6984 0.5000 0.2266; neighbours 3 Ge at 2.52–2.74 Å, 6 Er at 2.92–3.14 Å
Ge ×2 at 0.5371 0.0000 0.2772; neighbours 3 Ge at 2.54 Å, 6 Er at 3.05–3.07 Å
Ge ×2 at 0.9136 0.5000 0.7175; neighbours 4 Ge at 2.78 Å, 4 Er at 3.00–3.03 Å
Ge ×2 at 0.7509 0.0000 0.7559; neighbours 4 Ge at 2.78 Å, 4 Er at 3.00–3.04 Å
Ge ×2 at 0.5882 0.5000 0.8044; neighbours 4 Ge at 2.78 Å, 4 Er at 3.00–3.03 Å
Ge ×2 at 0.9126 0.0000 0.2160; neighbours 4 Ge at 2.78 Å, 4 Er at 3.00–3.03 Å
Ge ×2 at 0.7497 0.5000 0.2534; neighbours 4 Ge at 2.78 Å, 4 Er at 3.00–3.04 Å
Ge ×2 at 0.5871 0.0000 0.3028; neighbours 4 Ge at 2.78 Å, 4 Er at 3.00–3.03 Å
Ge ×2 at 0.8317 0.0000 0.9815; neighbours 2 Ge at 2.75–2.77 Å, 8 Er at 2.94–3.77 Å
Ge ×2 at 0.6691 0.5000 0.0357; neighbours 2 Ge at 2.74–2.77 Å, 8 Er at 2.94–3.77 Å
Ge ×2 at 0.5090 0.0000 0.2654; neighbours 3 Ge at 2.49–2.54 Å, 6 Er at 3.05–3.45 Å
Ge ×2 at 0.9917 0.5000 0.7567; neighbours 3 Ge at 2.49–2.54 Å, 6 Er at 3.05–3.45 Å
Volume 350.4 Å³ per formula unit, formation energy -1111 kJ/mol

---

### CoGd2MnO6
Space group P2_1/c (No. 14), 20 atoms in the conventional cell
Cell: a = 5.268 Å, b = 5.595 Å, c = 9.154 Å, β = 124.80 °
Gd ×4 at 0.2685 0.4304 0.7505; neighbours 9 O at 2.27–3.12 Å
Mn ×2 at 0.0000 0.5000 0.0000; neighbours 6 O at 1.90–1.92 Å
Co ×2 at 0.5000 0.5000 0.5000; neighbours 6 O at 2.02–2.09 Å
O ×4 at 0.1410 0.0320 0.7417; neighbours 1 Mn at 1.90 Å, 1 Co at 2.02 Å, 3 Gd at 2.27–3.12 Å
O ×4 at 0.3441 0.1864 0.5489; neighbours 1 Mn at 1.91 Å, 1 Co at 2.09 Å, 3 Gd at 2.30–2.61 Å
O ×4 at 0.2351 0.7893 0.0536; neighbours 1 Mn at 1.92 Å, 1 Co at 2.09 Å, 3 Gd at 2.32–2.64 Å
Volume 110.8 Å³ per formula unit, formation energy -2731 kJ/mol

---

### Cs4SrSn3Se9
Space group R3 (No. 146), 51 atoms in the conventional cell
Cell: a = 14.470 Å, c = 9.635 Å
Cs ×9 at 0.2281 0.8891 0.1573; neighbours 9 Se at 3.65–4.54 Å
Cs ×3 at 0.3333 0.6667 0.8096; neighbours 9 Se at 3.73–4.03 Å
Sr ×3 at 0.3333 0.6667 0.3485; neighbours 6 Se at 3.09 Å
Sn ×9 at 0.5718 0.0145 0.2264; neighbours 4 Se at 2.47–2.58 Å
Se ×9 at 0.9274 0.6927 0.1565; neighbours 2 Sn at 2.55–2.58 Å, 4 Cs at 3.81–4.54 Å
Se ×9 at 0.4501 0.8386 0.1218; neighbours 1 Sn at 2.47 Å, 1 Sr at 3.10 Å, 4 Cs at 3.65–3.78 Å
Se ×9 at 0.5035 0.1391 0.1862; neighbours 1 Sn at 2.48 Å, 1 Sr at 3.09 Å, 4 Cs at 3.75–3.87 Å
Volume 582.4 Å³ per formula unit, formation energy -1900 kJ/mol

---

### SmMoBrO4
Space group P-1 (No. 2), 28 atoms in the conventional cell
Cell: a = 6.886 Å, b = 7.307 Å, c = 11.018 Å, α = 105.83 °, β = 106.59 °, γ = 92.82 °
Sm ×2 at 0.6417 0.1262 0.7297; neighbours 5 O at 2.33–2.60 Å, 3 Br at 2.92–2.94 Å
Sm ×2 at 0.3944 0.6477 0.7696; neighbours 7 O at 2.34–2.87 Å, 1 Br at 2.97 Å
Mo ×2 at 0.7353 0.8169 0.1336; neighbours 4 O at 1.74–1.79 Å
Mo ×2 at 0.7760 0.5961 0.6300; neighbours 4 O at 1.74–1.80 Å
Br ×2 at 0.2556 0.9702 0.5184; neighbours 2 Sm at 2.92 Å
Br ×2 at 0.1932 0.7080 0.9802; neighbours 2 Sm at 2.94–2.97 Å
O ×2 at 0.6784 0.7291 0.9617; neighbours 1 Mo at 1.74 Å, 1 Sm at 2.34 Å
O ×2 at 0.9990 0.8706 0.2078; neighbours 1 Mo at 1.74 Å, 1 Sm at 2.37 Å
O ×2 at 0.6229 0.6586 0.2018; neighbours 1 Mo at 1.79 Å, 2 Sm at 2.35–2.60 Å
O ×2 at 0.3949 0.9811 0.8232; neighbours 1 Mo at 1.79 Å, 2 Sm at 2.34–2.55 Å
O ×2 at 0.0405 0.6476 0.6749; neighbours 1 Mo at 1.74 Å, 1 Sm at 2.36 Å
O ×2 at 0.7029 0.4279 0.7033; neighbours 1 Mo at 1.77 Å, 2 Sm at 2.33–2.87 Å
O ×2 at 0.6787 0.5133 0.4565; neighbours 1 Mo at 1.75 Å, 1 Sm at 2.34 Å
O ×2 at 0.6578 0.7971 0.6984; neighbours 1 Mo at 1.80 Å, 2 Sm at 2.35–2.49 Å
Volume 126.6 Å³ per formula unit, formation energy -1723 kJ/mol

---

### ScHfSi2
Space group Amm2 (No. 38), 8 atoms in the conventional cell
Cell: a = 3.688 Å, b = 3.809 Å, c = 9.805 Å
Hf ×2 at 0.0000 0.0000 0.8588; neighbours 7 Si at 2.71–2.89 Å, 6 Sc at 3.34–3.39 Å, 4 Hf at 3.69–3.81 Å
Sc ×2 at 0.5000 0.5000 0.6428; neighbours 7 Si at 2.69–2.92 Å, 6 Hf at 3.34–3.39 Å, 4 Sc at 3.69–3.81 Å
Si ×2 at 0.0000 0.0000 0.5810; neighbours 2 Si at 2.44 Å, 4 Sc at 2.72 Å, 3 Hf at 2.72–2.89 Å
Si ×2 at 0.5000 0.5000 0.9173; neighbours 2 Si at 2.44 Å, 3 Sc at 2.69–2.92 Å, 4 Hf at 2.71 Å
Volume 68.9 Å³ per formula unit, formation energy -327 kJ/mol

---

### LiBa2V2Si4O14
Space group Pm (No. 6), 23 atoms in the conventional cell
Cell: a = 5.442 Å, b = 7.185 Å, c = 7.916 Å, β = 108.71 °
Ba ×1 at 0.7838 0.0000 0.5968; neighbours 11 O at 2.75–2.97 Å
Ba ×1 at 0.1873 0.5000 0.4083; neighbours 11 O at 2.71–3.06 Å
Li ×1 at 0.6767 0.0000 0.0123; neighbours 4 O at 1.77–2.31 Å
V ×1 at 0.1216 0.0000 0.2251; neighbours 5 O at 1.76–2.08 Å
V ×1 at 0.8658 0.5000 0.7873; neighbours 5 O at 1.60–2.02 Å
Si ×2 at 0.3677 0.2279 0.7882; neighbours 4 O at 1.60–1.68 Å
Si ×2 at 0.5969 0.2759 0.2152; neighbours 4 O at 1.60–1.63 Å
O ×2 at 0.5755 0.3152 0.7049; neighbours 1 Si at 1.61 Å, 1 V at 2.01 Å, 2 Ba at 2.79–2.92 Å
O ×2 at 0.8826 0.1911 0.2926; neighbours 1 Si at 1.60 Å, 1 V at 2.08 Å, 2 Ba at 2.75–2.97 Å
O ×2 at 0.4874 0.2310 0.0031; neighbours 2 Si at 1.61 Å, 1 Li at 1.94 Å
O ×1 at 0.9904 0.0000 0.9909; neighbours 1 V at 1.76 Å, 1 Li at 1.77 Å, 1 Ba at 2.96 Å
O ×1 at 0.9692 0.5000 0.0001; neighbours 1 V at 1.60 Å, 1 Ba at 3.06 Å
O ×1 at 0.3555 0.0000 0.7373; neighbours 2 Si at 1.68 Å, 1 Li at 2.31 Å, 2 Ba at 2.89–2.95 Å
O ×1 at 0.6150 0.5000 0.2527; neighbours 2 Si at 1.63 Å, 2 Ba at 2.96 Å
O ×2 at 0.0828 0.3138 0.7072; neighbours 1 Si at 1.60 Å, 1 V at 2.02 Å, 2 Ba at 2.75–2.93 Å
O ×2 at 0.4026 0.1952 0.3113; neighbours 1 Si at 1.60 Å, 1 V at 2.02 Å, 2 Ba at 2.71–2.89 Å
Volume 293.2 Å³ per formula unit, formation energy -6678 kJ/mol